# Relaxed crystal structures (computed, ±5 kJ/mol per atom)

### MgPd3
Space group Pm-3m (No. 221), 4 atoms in the conventional cell
Cell: a = 3.898 Å
Mg ×1 at 0.5000 0.5000 0.5000; neighbours 12 Pd at 2.76 Å
Pd ×3 at 0.5000 0.0000 0.0000; neighbours 4 Mg at 2.76 Å, 8 Pd at 2.76 Å
Volume 59.2 Å³ per formula unit, formation energy -183 kJ/mol

---

### Mg5Pd
Space group P-62m (No. 189), 6 atoms in the conventional cell
Cell: a = 5.280 Å, c = 4.800 Å
Mg ×3 at 0.3134 0.0000 0.5000; neighbours 10 Mg at 2.87–3.14 Å, 2 Pd at 2.92 Å
Mg ×2 at 0.3333 0.6667 0.0000; neighbours 9 Mg at 3.01–3.05 Å, 3 Pd at 3.05 Å
Pd ×1 at 0.0000 0.0000 0.0000; neighbours 12 Mg at 2.92–3.05 Å
Volume 115.9 Å³ per formula unit, formation energy -123 kJ/mol

---

### MgPr2Pd2
Space group P4/mbm (No. 127), 10 atoms in the conventional cell
Cell: a = 7.732 Å, c = 3.927 Å
Pr ×4 at 0.6707 0.1707 0.5000; neighbours 6 Pd at 2.92–3.07 Å, 4 Mg at 3.48 Å, 7 Pr at 3.73–4.06 Å
Mg ×2 at 0.0000 0.0000 0.0000; neighbours 4 Pd at 3.02 Å, 8 Pr at 3.48 Å
Pd ×4 at 0.1316 0.6316 0.0000; neighbours 1 Pd at 2.88 Å, 6 Pr at 2.92–3.07 Å, 2 Mg at 3.02 Å
Volume 117.4 Å³ per formula unit, formation energy -351 kJ/mol


# Crystal structures of Mg2Pd (±0.5 kcal/mol)

a) I4/mmm, 52.9 Å³ per formula unit, relative energy 1.5 kcal/mol
   Mg: 4 Pd at 2.71 Å, 9 Mg at 2.98–3.20 Å
   Pd: 8 Mg at 2.71 Å, 4 Pd at 3.20 Å

b) Fd-3m, 53.6 Å³ per formula unit, relative energy 0.0 kcal/mol
   Mg: 4 Pd at 2.71–2.99 Å, 10 Mg at 3.02–3.29 Å
   Mg: 6 Pd at 2.65 Å, 6 Mg at 3.02 Å
   Pd: 9 Mg at 2.65–2.99 Å, 3 Pd at 3.10 Å


# MgTPd in P-62m (No. 189): T = La, Pr, Tb and Tm (±0.05 eV/atom)

compound,a (Å),c (Å),volume per formula unit (Å³),T–Pd distance (Å),formation energy (eV/atom)
MgLaPd,7.707,4.131,70.8,3.10,-0.639
MgPrPd,7.591,4.079,67.9,3.06,-0.658
MgTbPd,7.407,4.035,63.9,3.01,-0.679
MgTmPd,7.322,4.008,62.0,2.98,-0.694


# Crystal structures of Mg5Pd2 (±5 kJ/mol)

1) P6_3/mmc, 132.2 Å³ per formula unit, energy above the lowest 106.8 kJ/mol; a = 8.855 Å, c = 7.787 Å
   Mg (0.593, 0.797, 0.958): 4 Pd at 2.61–3.16 Å, 10 Mg at 2.93–3.45 Å
   Mg (0.511, 0.021, 0.750): 3 Pd at 2.39–2.93 Å, 8 Mg at 2.93–3.18 Å
   Mg (0.000, 0.000, 0.500): 6 Pd at 2.68 Å, 6 Mg at 3.14 Å
   Pd (0.120, 0.241, 0.250): 10 Mg at 2.61–3.16 Å, 3 Pd at 3.20–3.27 Å
   Pd (0.333, 0.667, 0.250): 9 Mg at 2.39–3.02 Å, 3 Pd at 3.27 Å

2) P6_3/mmc, 130.5 Å³ per formula unit, energy above the lowest 0.0 kJ/mol; a = 8.602 Å, c = 8.147 Å
   Mg (0.000, 0.000, 0.000): 6 Pd at 2.74 Å, 6 Mg at 2.92 Å
   Mg (0.460, 0.920, 0.250): 3 Pd at 2.73–3.08 Å, 10 Mg at 3.12–3.26 Å
   Mg (0.193, 0.386, 0.937): 4 Pd at 2.59–2.95 Å, 8 Mg at 2.92–3.24 Å
   Pd (0.333, 0.667, 0.750): 9 Mg at 2.59–3.08 Å
   Pd (0.123, 0.246, 0.250): 10 Mg at 2.73–2.95 Å, 2 Pd at 3.17 Å


# MgAPd in P-62m (No. 189): A = Ce, Nd, Sm, Gd, Dy, Ho and Er (±0.05 eV per atom)

compound,a (Å),c (Å),volume per formula unit (Å³),A–Pd distance (Å),energy of formation (eV per formula unit)
MgCePd,7.657,4.072,68.9,3.07,−1.93
MgNdPd,7.559,4.067,67.1,3.05,−1.97
MgSmPd,7.479,4.079,65.9,3.04,−2.00
MgGdPd,7.441,4.051,64.7,3.02,−2.01
MgDyPd,7.388,4.023,63.4,3.00,−2.06
MgHoPd,7.364,4.012,62.8,2.99,−2.09
MgErPd,7.338,4.011,62.3,2.99,−2.10


# Crystal structures of Mg3Pd (±0.6 kcal/mol)

1) P6_3/mmc, 76.7 Å³ per formula unit, relative energy 1.9 kcal/mol
   Mg: 3 Pd at 2.66 Å, 6 Mg at 3.03 Å
   Mg: 4 Pd at 2.71–3.03 Å, 7 Mg at 2.90–3.03 Å
   Pd: 11 Mg at 2.66–3.03 Å
2) P6_3cm, 76.1 Å³ per formula unit, relative energy 0.0 kcal/mol
   Mg: 3 Pd at 2.66 Å, 9 Mg at 3.00–3.12 Å
   Mg: 3 Pd at 2.70 Å, 9 Mg at 3.06–3.42 Å
   Mg: 4 Pd at 2.75–3.17 Å, 9 Mg at 2.98–3.42 Å
   Mg: 4 Pd at 2.78–3.44 Å, 8 Mg at 2.98–3.10 Å
   Pd: 11 Mg at 2.66–3.44 Å


# Crystal structures of MgMnPd2

1) I4/mmm, 60.6 Å³ per formula unit, relative energy 0.0 kcal/mol
   Mg: 8 Pd at 2.70 Å, 6 Mn at 3.06–3.23 Å
   Mn: 8 Pd at 2.70 Å, 6 Mg at 3.06–3.23 Å
   Pd: 4 Mn at 2.70 Å, 4 Mg at 2.70 Å, 6 Pd at 3.06–3.23 Å

2) Fm-3m, 60.6 Å³ per formula unit, relative energy 0.0 kcal/mol
   Mg: 8 Pd at 2.70 Å, 6 Mn at 3.12 Å
   Mn: 8 Pd at 2.70 Å, 6 Mg at 3.12 Å
   Pd: 4 Mg at 2.70 Å, 4 Mn at 2.70 Å, 6 Pd at 3.12 Å


# Crystal structures of MoPd (±0.3 kcal/mol)

1) R-3m, 29.8 Å³ per formula unit, relative energy 2.4 kcal/mol
   Mo: 6 Mo at 2.74 Å, 6 Pd at 2.78 Å
   Pd: 6 Pd at 2.74 Å, 6 Mo at 2.78 Å

2) P-6m2, 29.6 Å³ per formula unit, relative energy 0.0 kcal/mol
   Mo: 6 Pd at 2.76 Å, 6 Mo at 2.76 Å
   Pd: 6 Mo at 2.76 Å, 6 Pd at 2.76 Å